# Relaxed crystal structures (calculated, ±0.05 eV/atom)

### Pt4In3
Space group P1 (No. 1), 21 atoms in the conventional cell
Cell: a = 7.049 Å, b = 7.070 Å, c = 8.773 Å, α = 108.17 °, β = 107.63 °, γ = 103.49 °
In ×1 at 0.2622 0.4965 0.3287; neighbours 8 Pt at 2.70–3.05 Å, 1 In at 3.20 Å
In ×1 at 0.8207 0.0587 0.3105; neighbours 9 Pt at 2.71–3.13 Å, 2 In at 3.18–3.53 Å
In ×1 at 0.7457 0.5238 0.6929; neighbours 8 Pt at 2.68–3.19 Å, 2 In at 3.28–3.32 Å
In ×1 at 0.1788 0.9348 0.6921; neighbours 8 Pt at 2.71–3.13 Å, 3 In at 3.27–3.51 Å
In ×1 at 0.3123 0.5620 0.8137; neighbours 9 Pt at 2.71–3.16 Å, 1 In at 3.36 Å
In ×1 at 0.7068 0.4589 0.1679; neighbours 10 Pt at 2.64–2.92 Å
In ×1 at 0.8063 0.0347 0.8648; neighbours 7 Pt at 2.69–3.04 Å, 4 In at 3.17–3.51 Å
In ×1 at 0.1742 0.9414 0.1160; neighbours 8 Pt at 2.70–3.22 Å, 3 In at 3.20–3.53 Å
In ×1 at 0.5053 0.0026 0.4996; neighbours 7 Pt at 2.68–2.82 Å, 6 In at 3.17–3.29 Å
Pt ×1 at 0.5474 0.2727 0.8196; neighbours 6 In at 2.66–2.92 Å, 5 Pt at 2.82–3.00 Å
Pt ×1 at 0.4466 0.7132 0.1682; neighbours 6 In at 2.72–2.85 Å, 5 Pt at 2.83–2.92 Å
Pt ×1 at 0.2476 0.2541 0.0004; neighbours 6 Pt at 2.71–3.00 Å, 6 In at 2.71–3.14 Å
Pt ×1 at 0.7489 0.7464 0.0035; neighbours 6 In at 2.68–2.85 Å, 5 Pt at 2.78–3.01 Å
Pt ×1 at 0.9991 0.4946 0.0002; neighbours 6 Pt at 2.71–2.88 Å, 6 In at 2.82–3.16 Å
Pt ×1 at 0.4985 0.0010 0.9997; neighbours 6 In at 2.76–2.88 Å, 5 Pt at 2.79–2.95 Å
Pt ×1 at 0.7403 0.7540 0.4964; neighbours 7 In at 2.68–3.13 Å, 5 Pt at 2.83–3.04 Å
Pt ×1 at 0.2476 0.2421 0.5064; neighbours 7 In at 2.71–3.22 Å, 5 Pt at 2.82–2.87 Å
Pt ×1 at 0.9981 0.5012 0.5046; neighbours 6 In at 2.74–2.92 Å, 5 Pt at 2.82–2.92 Å
Pt ×1 at 0.9520 0.2109 0.6691; neighbours 6 In at 2.71–2.91 Å, 5 Pt at 2.84–2.89 Å
Pt ×1 at 0.5353 0.2851 0.3436; neighbours 6 In at 2.64–2.87 Å, 5 Pt at 2.83–2.98 Å
Pt ×1 at 0.0714 0.7912 0.3413; neighbours 6 In at 2.65–2.89 Å, 5 Pt at 2.83–3.04 Å
Volume 123.0 Å³ per formula unit, formation energy -0.510 eV/atom

### Pt3In
Space group Pm-3m (No. 221), 4 atoms in the conventional cell
Cell: a = 3.978 Å
In ×1 at 0.5000 0.5000 0.5000; neighbours 12 Pt at 2.81 Å
Pt ×3 at 0.5000 0.0000 0.0000; neighbours 4 In at 2.81 Å, 8 Pt at 2.81 Å
Volume 62.9 Å³ per formula unit, formation energy -0.414 eV/atom
Same arrangement of atoms: Tl3Ge, Rb3Pu, LiAg3, Tl3Bi

### Pt2In3
Space group P-3m1 (No. 164), 5 atoms in the conventional cell
Cell: a = 4.522 Å, c = 5.466 Å
In ×1 at 0.0000 0.0000 0.5000; neighbours 6 Pt at 2.75 Å, 6 In at 3.24 Å
In ×2 at 0.6667 0.3333 0.8522; neighbours 5 Pt at 2.69–2.82 Å, 6 In at 3.07–3.24 Å
Pt ×2 at 0.6667 0.3333 0.3445; neighbours 8 In at 2.69–2.82 Å, 3 Pt at 3.12 Å
Volume 96.8 Å³ per formula unit, formation energy -0.561 eV/atom
Same arrangement of atoms: Cu2Al3

### Pt13In9
Space group C2/m (No. 12), 44 atoms in the conventional cell
Cell: a = 11.144 Å, b = 8.747 Å, c = 9.459 Å, β = 125.46 °
In ×4 at 0.2046 0.5000 0.6661; neighbours 10 Pt at 2.65–2.96 Å
In ×8 at 0.5366 0.2894 0.8086; neighbours 9 Pt at 2.73–3.17 Å, 2 In at 3.27–3.51 Å
In ×4 at 0.6766 0.5000 0.6186; neighbours 8 Pt at 2.72–3.26 Å, 4 In at 3.21–3.51 Å
In ×2 at 0.5000 0.0000 0.0000; neighbours 8 Pt at 2.76–2.77 Å, 6 In at 3.27–3.30 Å
Pt ×8 at 0.6983 0.2401 0.1583; neighbours 6 In at 2.65–2.84 Å, 5 Pt at 2.85–3.03 Å
Pt ×4 at 0.9536 0.5000 0.6784; neighbours 6 In at 2.66–2.87 Å, 5 Pt at 2.84–2.98 Å
Pt ×4 at 0.2573 0.0000 0.0098; neighbours 7 In at 2.76–3.26 Å, 6 Pt at 2.82–2.94 Å
Pt ×4 at 0.0000 0.7486 0.5000; neighbours 6 In at 2.72–2.87 Å, 6 Pt at 2.79–3.03 Å
Pt ×2 at 0.0000 0.0000 0.0000; neighbours 6 In at 2.77–2.96 Å, 6 Pt at 2.82–2.91 Å
Pt ×4 at 0.2500 0.2500 0.5000; neighbours 6 Pt at 2.79–2.94 Å, 6 In at 2.79–2.90 Å
Volume 375.5 Å³ per formula unit, formation energy -0.507 eV/atom

### PtIn
Space group R-3m (No. 166), 6 atoms in the conventional cell
Cell: a = 3.086 Å, c = 12.744 Å
In ×3 at 0.3333 0.6667 0.1667; neighbours 6 Pt at 2.77 Å, 6 In at 3.09 Å
Pt ×3 at 0.6667 0.3333 0.3333; neighbours 6 In at 2.77 Å, 6 Pt at 3.09 Å
Volume 35.0 Å³ per formula unit, formation energy -0.334 eV/atom
Same arrangement of atoms: PdGa

### Pt5In3
Space group P-6m2 (No. 187), 8 atoms in the conventional cell
Cell: a = 4.018 Å, c = 10.903 Å
In ×1 at 0.6667 0.3333 0.0000; neighbours 6 Pt at 2.70 Å
In ×2 at 0.3333 0.6667 0.7367; neighbours 9 Pt at 2.64–3.47 Å
Pt ×2 at 0.0000 0.0000 0.6205; neighbours 5 Pt at 2.63–2.75 Å, 3 In at 2.64 Å
Pt ×2 at 0.0000 0.0000 0.1272; neighbours 6 In at 2.70–2.75 Å, 2 Pt at 2.75–2.77 Å
Pt ×1 at 0.6667 0.3333 0.5000; neighbours 6 Pt at 2.67 Å, 6 In at 3.47 Å
Volume 152.5 Å³ per formula unit, formation energy -0.256 eV/atom

---

# Relaxed crystal structures (±0.05 eV per atom)

### Pt3In7
Space group Im-3m (No. 229), 40 atoms in the conventional cell
Cell: a = 9.376 Å
In ×12; neighbours 4 Pt at 2.75 Å, 4 In at 3.31 Å
In ×16; neighbours 3 Pt at 2.76 Å, 4 In at 2.83–3.05 Å
Pt ×12; neighbours 8 In at 2.75 Å, 1 Pt at 2.89 Å
Volume 206.0 Å³ per formula unit, formation energy -4.91 eV per formula unit

---

### Pt2In
Space group P2/m (No. 10), 24 atoms in the conventional cell
Cell: a = 5.637 Å, b = 4.069 Å, c = 16.907 Å, β = 92.68 °
In ×2; neighbours 10 Pt at 2.70–2.91 Å, 2 In at 3.06 Å
In ×2; neighbours 10 Pt at 2.75–2.91 Å, 2 In at 3.07 Å
In ×2; neighbours 12 Pt at 2.77–2.88 Å
In ×2; neighbours 8 Pt at 2.70–2.86 Å, 4 In at 3.06 Å
Pt ×2; neighbours 5 In at 2.77–2.85 Å, 7 Pt at 2.80–2.89 Å
Pt ×1; neighbours 6 In at 2.82–2.86 Å, 6 Pt at 2.82–2.90 Å
Pt ×1; neighbours 8 Pt at 2.79–2.83 Å, 4 In at 2.85 Å
Pt ×2; neighbours 6 In at 2.80–2.82 Å, 6 Pt at 2.82–2.91 Å
Pt ×2; neighbours 4 In at 2.76–2.81 Å, 8 Pt at 2.79–2.89 Å
Pt ×1; neighbours 4 In at 2.75 Å, 8 Pt at 2.82–2.92 Å
Pt ×2; neighbours 6 In at 2.70–2.91 Å, 6 Pt at 2.89–2.90 Å
Pt ×2; neighbours 6 In at 2.70–2.91 Å, 6 Pt at 2.90–2.92 Å
Pt ×2; neighbours 4 In at 2.70–2.84 Å, 8 Pt at 2.81–2.89 Å
Pt ×1; neighbours 8 Pt at 2.81–2.83 Å, 4 In at 2.86 Å
Volume 48.4 Å³ per formula unit, formation energy -1.42 eV per formula unit

---

### PtIn3
Space group Pm-3m (No. 221), 4 atoms in the conventional cell
Cell: a = 4.319 Å
In ×3; neighbours 8 In at 3.05 Å, 4 Pt at 3.05 Å
Pt ×1; neighbours 12 In at 3.05 Å
Volume 80.6 Å³ per formula unit, formation energy -0.20 eV per formula unit